# Crystal structures (calculated, machine-learned potential, ±0.05 eV/atom)

H2SiO
Space group P1 (No. 1), 4 atoms in the conventional cell
Cell: a = 2.470 Å, b = 3.940 Å, c = 4.833 Å, α = 110.53 °, β = 94.82 °, γ = 90.63 °
Si ×1; neighbours 1 H at 1.51 Å, 1 O at 1.67 Å, 2 Si at 2.47 Å
H ×1; neighbours 1 O at 0.98 Å
H ×1; neighbours 1 Si at 1.51 Å
O ×1; neighbours 1 H at 0.98 Å, 1 Si at 1.67 Å
Volume 43.8 Å³ per formula unit, formation energy -0.582 eV/atom

Ho2Sb5
Space group P2_1/m (No. 11), 28 atoms in the conventional cell
Cell: a = 12.995 Å, b = 4.139 Å, c = 14.500 Å, β = 102.35 °
Ho ×2; neighbours 9 Sb at 3.07–3.29 Å, 4 Ho at 3.98–4.14 Å
Ho ×2; neighbours 9 Sb at 3.09–3.25 Å, 4 Ho at 3.98–4.14 Å
Ho ×2; neighbours 9 Sb at 3.14–3.27 Å, 5 Ho at 4.02–4.31 Å
Ho ×2; neighbours 10 Sb at 3.13–3.89 Å, 3 Ho at 4.14–4.31 Å
Sb ×2; neighbours 4 Sb at 2.96–3.11 Å, 3 Ho at 3.25–3.30 Å
Sb ×2; neighbours 2 Sb at 3.11 Å, 5 Ho at 3.13–3.30 Å
Sb ×2; neighbours 3 Sb at 2.84–2.99 Å, 3 Ho at 3.14–3.36 Å
Sb ×2; neighbours 4 Sb at 2.90–3.14 Å, 4 Ho at 3.07–3.25 Å
Sb ×2; neighbours 5 Sb at 2.84–3.31 Å, 1 Ho at 3.89 Å
Sb ×2; neighbours 4 Sb at 2.99–3.11 Å, 4 Ho at 3.14–3.24 Å
Sb ×2; neighbours 2 Sb at 2.90 Å, 3 Ho at 3.25–3.29 Å
Sb ×2; neighbours 4 Sb at 2.95–3.11 Å, 4 Ho at 3.14–3.27 Å
Sb ×2; neighbours 6 Ho at 3.09–3.14 Å
Sb ×2; neighbours 4 Sb at 2.95–3.02 Å, 4 Ho at 3.12–3.26 Å
Volume 190.5 Å³ per formula unit, formation energy -0.780 eV/atom

FeNS2O8
Space group P1 (No. 1), 12 atoms in the conventional cell
Cell: a = 4.853 Å, b = 4.856 Å, c = 8.216 Å, α = 80.00 °, β = 79.29 °, γ = 60.04 °
Fe ×1; neighbours 6 O at 1.92–2.09 Å
S ×1; neighbours 4 O at 1.44–1.61 Å
S ×1; neighbours 4 O at 1.41–1.49 Å
N ×1; neighbours 1 O at 1.35 Å
O ×1; neighbours 1 S at 1.44 Å, 1 Fe at 2.08 Å
O ×1; neighbours 1 S at 1.44 Å, 1 Fe at 2.09 Å
O ×1; neighbours 1 S at 1.49 Å, 1 Fe at 1.92 Å
O ×1; neighbours 1 S at 1.45 Å, 1 Fe at 2.09 Å
O ×1; neighbours 1 S at 1.49 Å, 1 Fe at 1.92 Å
O ×1; neighbours 1 S at 1.49 Å, 1 Fe at 1.92 Å
O ×1; neighbours 1 N at 1.35 Å, 1 S at 1.61 Å
O ×1; neighbours 1 S at 1.41 Å
Volume 164.1 Å³ per formula unit, formation energy -1.025 eV/atom

CdN2Cl2
Space group Cmmm (No. 65), 10 atoms in the conventional cell
Cell: a = 8.134 Å, b = 8.573 Å, c = 3.659 Å
Cd ×2; neighbours 4 Cl at 2.52 Å
N ×4
Cl ×4; neighbours 2 Cd at 2.52 Å
Volume 127.6 Å³ per formula unit, formation energy 1.260 eV/atom

EuAg3Al2
Space group P6/mmm (No. 191), 6 atoms in the conventional cell
Cell: a = 5.724 Å, c = 4.248 Å
Eu ×1; neighbours 6 Al at 3.30 Å, 12 Ag at 3.56 Å, 2 Eu at 4.25 Å
Al ×2; neighbours 6 Ag at 2.69 Å, 3 Eu at 3.30 Å
Ag ×3; neighbours 4 Al at 2.69 Å, 4 Ag at 2.86 Å, 4 Eu at 3.56 Å
Volume 120.5 Å³ per formula unit, formation energy -0.215 eV/atom

CsKNaLi13Si4O16
Space group P-1 (No. 2), 72 atoms in the conventional cell
Cell: a = 6.161 Å, b = 8.717 Å, c = 15.406 Å, α = 94.89 °, β = 90.03 °, γ = 110.69 °
Cs ×2; neighbours 10 O at 2.95–4.00 Å
K ×2; neighbours 8 O at 2.75–2.78 Å
Na ×2; neighbours 4 O at 2.25–2.38 Å
Li ×2; neighbours 4 O at 1.87–2.38 Å
Li ×2; neighbours 4 O at 1.90–2.02 Å
Li ×2; neighbours 4 O at 1.90–2.35 Å
Li ×2; neighbours 4 O at 1.88–2.06 Å
Li ×2; neighbours 4 O at 1.88–2.06 Å
Li ×2; neighbours 4 O at 1.88–2.36 Å
Li ×2; neighbours 4 O at 1.91–2.00 Å
Li ×2; neighbours 3 O at 1.91–1.98 Å
Li ×2; neighbours 4 O at 1.97–2.32 Å
Li ×2; neighbours 4 O at 1.89–2.26 Å
Li ×2; neighbours 4 O at 1.88–2.26 Å
Li ×2; neighbours 4 O at 1.90–2.35 Å
Li ×2; neighbours 3 O at 1.88 Å
Si ×2; neighbours 4 O at 1.59–1.67 Å
Si ×2; neighbours 4 O at 1.60–1.67 Å
Si ×2; neighbours 4 O at 1.64–1.65 Å
Si ×2; neighbours 4 O at 1.64 Å
O ×2; neighbours 1 Si at 1.63 Å, 3 Li at 1.91–2.06 Å, 1 K at 2.77 Å, 1 Cs at 2.95 Å
O ×2; neighbours 1 Si at 1.59 Å, 3 Li at 1.92–1.97 Å
O ×2; neighbours 1 Si at 1.64 Å, 3 Li at 1.87–1.90 Å
O ×2; neighbours 1 Si at 1.63 Å, 3 Li at 1.88–2.26 Å, 1 K at 2.76 Å, 1 Cs at 2.97 Å
O ×2; neighbours 1 Si at 1.64 Å, 3 Li at 1.88–2.35 Å, 1 K at 2.78 Å, 1 Cs at 2.99 Å
O ×2; neighbours 1 Si at 1.63 Å, 3 Li at 1.91–2.06 Å, 1 K at 2.77 Å, 1 Cs at 2.95 Å
O ×2; neighbours 1 Si at 1.64 Å, 3 Li at 1.88–2.35 Å, 1 K at 2.78 Å, 1 Cs at 2.99 Å
O ×2; neighbours 1 Si at 1.60 Å, 1 Li at 1.95 Å, 2 Na at 2.25 Å
O ×2; neighbours 1 Si at 1.64 Å, 3 Li at 1.90 Å
O ×2; neighbours 1 Si at 1.65 Å, 4 Li at 2.11–2.32 Å
O ×2; neighbours 1 Si at 1.67 Å, 5 Li at 1.98–2.01 Å, 1 Cs at 3.84 Å
O ×2; neighbours 1 Si at 1.64 Å, 3 Li at 1.88–2.38 Å, 1 K at 2.75 Å, 1 Cs at 2.98 Å
O ×2; neighbours 1 Si at 1.63 Å, 3 Li at 1.89–2.26 Å, 1 K at 2.76 Å, 1 Cs at 2.98 Å
O ×2; neighbours 1 Si at 1.64 Å, 3 Li at 1.89–2.36 Å, 1 K at 2.75 Å, 1 Cs at 2.98 Å
O ×2; neighbours 1 Si at 1.65 Å, 2 Li at 2.07 Å, 2 Na at 2.38 Å
O ×2; neighbours 1 Si at 1.67 Å, 5 Li at 1.89–2.13 Å, 1 Cs at 4.00 Å
Volume 385.4 Å³ per formula unit, formation energy -2.562 eV/atom